Lowest-energy products of mixtures of solids, 0 K (computed, from a machine-learned potential)

TaF5 + HgF2: no products of lower energy found
HgO + Dy2O3: no products of lower energy found

* * *

2 FeCl3 + 3 Ba ⟶ 2 Fe + 3 BaCl2
Formation energies (kcal/mol): FeCl3 -98; Ba 0; Fe 0; BaCl2 -207.
ΔE = 2×(0) + 3×(-207) − 2×(-98) − 3×(0) = -425 ± 5 kcal/mol

Eu2S3 + Pb ⟶ 2 EuS + PbS
Formation energies (kcal/mol): Eu2S3 -232; Pb 0; EuS -114; PbS -23.
ΔE = 2×(-114) + 1×(-23) − 1×(-232) − 1×(0) = -19 ± 5 kcal/mol